## Os oxides (calculated, machine-learned potential, ±0.7 kcal/mol per atom of the compound)

compound	O per Os	formation energy per Os (kcal/mol)	formation energy per O (kcal/mol)
OsO2	2.00	-68	-34
OsO4	4.00	-96	-24

* * *

## P bromides (±0.03 eV per atom of the compound)

{"compound": "PBr3", "Br per P": "3.00", "formation energy per P (eV)": "-1.64", "formation energy per Br (eV)": "-0.55"}
{"compound": "PBr5", "Br per P": "5.00", "formation energy per P (eV)": "-1.98", "formation energy per Br (eV)": "-0.40"}
{"compound": "PBr7", "Br per P": "7.00", "formation energy per P (eV)": "-2.05", "formation energy per Br (eV)": "-0.29"}

PBr3 + Br2 -> PBr5: -0.34 ± 0.12 eV, or -0.17 per Br

* * *

## P chlorides (±3 kJ/mol per atom of the compound)

| compound | Cl per P | formation energy per P (kJ/mol) | formation energy per Cl (kJ/mol) |
| --- | --- | --- | --- |
| PCl3 | 3.00 | -319 | -106 |
| PCl5 | 5.00 | -437 | -87 |

PCl3 + Cl2 → PCl5: -118 ± 11 kJ/mol, or -59 per Cl